# Crystal structure (calculated, ±0.05 eV/atom)

### La2Au
Space group Pnma (No. 62), 12 atoms in the conventional cell
Cell: a = 7.394 Å, b = 5.150 Å, c = 9.414 Å
La ×4; neighbours 4 Au at 3.04–3.19 Å, 12 La at 3.59–5.15 Å
La ×4; neighbours 5 Au at 3.09–3.86 Å, 12 La at 3.59–5.15 Å
Au ×4; neighbours 9 La at 3.04–3.86 Å
Volume 89.6 Å³ per formula unit, formation energy -0.507 eV/atom